# Polymorphs of Pb5Zr3Ti2O15 (computed, ±16 kJ/mol)

1) Cm, 339.4 Å³ per formula unit, energy above the lowest 10.9 kJ/mol; a = 17.228 Å, b = 5.739 Å, c = 7.134 Å, β = 105.8 °
   Zr: 6 O at 2.00–2.25 Å
   Ti: 6 O at 1.85–2.21 Å
   Pb: 7 to 9 O at 2.37–3.07 Å
   O: 0 to 2 Ti at 1.85–2.21 Å, 0 to 2 Zr at 2.00–2.25 Å, 2 to 3 Pb at 2.37–3.07 Å
2) Cm, 342.0 Å³ per formula unit, energy above the lowest 0.0 kJ/mol; a = 5.704 Å, b = 28.606 Å, c = 4.192 Å, β = 90.4 °
   Zr: 6 O at 2.00–2.21 Å
   Ti: 6 O at 1.75–2.44 Å
   Pb: 7 to 9 O at 2.38–3.05 Å
   O: 0 to 2 Zr at 2.00–2.21 Å, 2 to 4 Pb at 2.38–3.05 Å, 0 to 2 Ti at 1.75–2.44 Å
3) R3m, 339.3 Å³ per formula unit, energy above the lowest 23.4 kJ/mol; a = 5.738 Å, c = 35.693 Å
   Zr: 6 O at 2.00–2.20 Å
   Ti: 6 O at 1.86–2.15 Å
   Pb: 9 O at 2.38–2.94 Å
   O: 0 to 2 Zr at 2.00–2.20 Å, 0 to 2 Ti at 1.86–2.15 Å, 3 Pb at 2.38–2.94 Å